## Relaxed crystal structures (computed, from a machine-learned potential, ±5 kJ/mol per atom)

### NbMoW2
Space group P4/mmm (No. 123), 4 atoms in the conventional cell
Cell: a = 4.502 Å, c = 3.184 Å
Nb ×1; neighbours 8 W at 2.76 Å, 4 Mo at 3.18 Å, 2 Nb at 3.18 Å
Mo ×1; neighbours 8 W at 2.76 Å, 4 Nb at 3.18 Å, 2 Mo at 3.18 Å
W ×2; neighbours 4 Nb at 2.76 Å, 4 Mo at 2.76 Å, 6 W at 3.18 Å
Volume 64.5 Å³ per formula unit, formation energy -13 kJ/mol

---

### Sc3V2Si3
Space group P6_3/mcm (No. 193), 16 atoms in the conventional cell
Cell: a = 7.617 Å, c = 5.189 Å
Sc ×6; neighbours 5 Si at 2.67–2.87 Å, 6 Sc at 3.19–3.22 Å, 4 V at 3.21 Å
V ×4; neighbours 2 V at 2.59 Å, 6 Si at 2.65 Å, 6 Sc at 3.21 Å
Si ×6; neighbours 4 V at 2.65 Å, 5 Sc at 2.67–2.87 Å
Volume 130.4 Å³ per formula unit, formation energy -543 kJ/mol